Polymorphs of CaBiTaO5 (calculated, ±7 meV/atom)

a) P2_1/c, 137.3 Å³ per formula unit, energy above the lowest 77 meV/atom
   Ca: 6 O at 2.25–2.46 Å
   Ta: 5 O at 1.82–2.50 Å
   Bi: 5 O at 2.13–2.63 Å
   O: 2 Ta at 1.90–2.50 Å, 1 Bi at 2.38 Å, 1 Ca at 2.46 Å
   O: 1 Ta at 1.92 Å, 1 Bi at 2.19 Å, 1 Ca at 2.35 Å
   O: 1 Ta at 1.83 Å, 1 Ca at 2.25 Å, 1 Bi at 2.63 Å
   O: 2 Bi at 2.13–2.22 Å, 2 Ca at 2.38–2.42 Å
   O: 1 Ta at 1.82 Å, 1 Ca at 2.28 Å

b) Pbca, 112.9 Å³ per formula unit, energy above the lowest 0 meV/atom
   Ca: 7 O at 2.27–2.56 Å
   Ta: 6 O at 1.86–2.29 Å
   Bi: 6 O at 2.13–2.82 Å
   O: 1 Ta at 1.94 Å, 2 Bi at 2.18–2.45 Å
   O: 2 Ta at 1.92–2.29 Å, 2 Ca at 2.32–2.56 Å
   O: 2 Bi at 2.13–2.17 Å, 2 Ca at 2.36–2.51 Å
   O: 2 Ta at 1.92–2.27 Å, 2 Ca at 2.34 Å
   O: 1 Ta at 1.86 Å, 1 Ca at 2.27 Å, 2 Bi at 2.63–2.82 Å


Polymorphs of CaBr2

A) P4_2/mnm, 98.9 Å³ per formula unit, energy above the lowest 5 meV/atom; a = 6.748 Å, c = 4.344 Å
   Ca (0.000, 0.000, 0.000): 6 Br at 2.88 Å
   Br (0.802, 0.198, 0.500): 3 Ca at 2.88 Å

B) Pnnm, 96.2 Å³ per formula unit, energy above the lowest 0 meV/atom; a = 6.511 Å, b = 6.840 Å, c = 4.320 Å
   Ca (0.500, 0.000, 0.000): 6 Br at 2.88 Å
   Br (0.758, 0.344, 0.000): 3 Ca at 2.88 Å


Polymorphs of CaC2 (±1.9 kJ/mol)

a) R-3m, 50.5 Å³ per formula unit, relative energy 17.2 kJ/mol
   Ca: 6 C at 2.60 Å, 6 Ca at 3.85 Å
   C: 1 C at 1.25 Å, 3 Ca at 2.60 Å
b) C2/c, 47.9 Å³ per formula unit, relative energy 0.0 kJ/mol
   Ca: 10 C at 2.56–3.10 Å, 10 Ca at 3.89–4.18 Å
   C: 1 C at 1.25 Å, 5 Ca at 2.56–3.10 Å
c) C2/m, 40.2 Å³ per formula unit, relative energy 66.6 kJ/mol
   Ca: 9 C at 2.49–2.79 Å, 7 Ca at 3.33–3.89 Å
   C: 2 C at 1.44 Å, 5 Ca at 2.49–2.71 Å
   C: 2 C at 1.42–1.44 Å, 4 Ca at 2.58–2.79 Å
d) Cmcm, 38.4 Å³ per formula unit, relative energy 51.5 kJ/mol
   Ca: 10 C at 2.60–2.71 Å, 8 Ca at 3.49–3.72 Å
   C: 2 C at 1.40–1.46 Å, 5 Ca at 2.60–2.71 Å